# Crystal structures (calculated, ±5 kJ/mol per atom)

### RuAl
Space group Pm-3m (No. 221), 2 atoms in the conventional cell
Cell: a = 2.979 Å
Al ×1 at 0.0000 0.0000 0.0000; neighbours 8 Ru at 2.58 Å, 6 Al at 2.98 Å
Ru ×1 at 0.5000 0.5000 0.5000; neighbours 8 Al at 2.58 Å, 6 Ru at 2.98 Å
Volume 26.4 Å³ per formula unit, formation energy -122 kJ/mol

---

### RuAl6
Space group Cmcm (No. 63), 28 atoms in the conventional cell
Cell: a = 7.454 Å, b = 6.543 Å, c = 8.926 Å
Al ×8 at 0.8193 0.5000 0.5000; neighbours 2 Ru at 2.62 Å, 9 Al at 2.69–2.96 Å
Al ×8 at 0.0000 0.1417 0.5988; neighbours 1 Ru at 2.50 Å, 10 Al at 2.56–2.95 Å
Al ×8 at 0.8201 0.7977 0.7500; neighbours 2 Ru at 2.57–2.62 Å, 9 Al at 2.68–2.96 Å
Ru ×4 at 0.0000 0.4634 0.7500; neighbours 10 Al at 2.50–2.62 Å
Volume 108.8 Å³ per formula unit, formation energy -223 kJ/mol

---

### Ru2Al3
Space group I4/mmm (No. 139), 10 atoms in the conventional cell
Cell: a = 3.074 Å, c = 14.253 Å
Al ×2 at 0.0000 0.0000 0.0000; neighbours 8 Ru at 2.65 Å, 2 Al at 2.76 Å
Al ×4 at 0.5000 0.5000 0.3063; neighbours 5 Ru at 2.51–2.86 Å, 5 Al at 2.70–2.76 Å
Ru ×4 at 0.5000 0.5000 0.1060; neighbours 9 Al at 2.51–2.86 Å, 5 Ru at 3.02–3.07 Å
Volume 67.4 Å³ per formula unit, formation energy -334 kJ/mol

---

### Ru2Al3
Space group P-3m1 (No. 164), 5 atoms in the conventional cell
Cell: a = 4.187 Å, c = 5.044 Å
Al ×1 at 0.0000 0.0000 0.0000; neighbours 6 Ru at 2.54 Å, 6 Al at 3.01 Å
Al ×2 at 0.3333 0.6667 0.3556; neighbours 5 Ru at 2.48–2.63 Å, 6 Al at 2.82–3.01 Å
Ru ×2 at 0.3333 0.6667 0.8481; neighbours 8 Al at 2.48–2.63 Å, 3 Ru at 2.86 Å
Volume 76.6 Å³ per formula unit, formation energy -193 kJ/mol

---

### RuAl3
Space group P6_3/mmc (No. 194), 16 atoms in the conventional cell
Cell: a = 5.439 Å, c = 8.834 Å
Al ×6 at 0.5000 0.0000 0.0000; neighbours 4 Ru at 2.71 Å, 8 Al at 2.72 Å
Al ×6 at 0.6727 0.8364 0.7500; neighbours 8 Al at 2.67–2.77 Å, 4 Ru at 2.69–2.72 Å
Ru ×2 at 0.0000 0.0000 0.0000; neighbours 12 Al at 2.69–2.72 Å
Ru ×2 at 0.6667 0.3333 0.7500; neighbours 12 Al at 2.71 Å
Volume 56.6 Å³ per formula unit, formation energy -135 kJ/mol

---

### Ru4Al13
Space group C2/m (No. 12), 102 atoms in the conventional cell
Cell: a = 15.813 Å, b = 8.167 Å, c = 12.707 Å, β = 107.81 °
Al ×2 at 0.0000 0.5000 0.5000; neighbours 2 Ru at 2.53 Å, 8 Al at 2.77–2.85 Å
Al ×4 at 0.5000 0.7503 0.0000; neighbours 4 Ru at 2.54 Å, 8 Al at 2.85–2.97 Å
Al ×4 at 0.0679 0.0000 0.1746; neighbours 3 Ru at 2.51–2.73 Å, 7 Al at 2.56–2.97 Å
Al ×4 at 0.3224 0.0000 0.2815; neighbours 2 Ru at 2.42 Å, 2 Al at 3.02 Å
Al ×4 at 0.2363 0.0000 0.5380; neighbours 4 Ru at 2.51–3.21 Å, 8 Al at 2.73–2.98 Å
Al ×4 at 0.0723 0.0000 0.5800; neighbours 7 Al at 2.55–2.80 Å, 4 Ru at 2.58–2.68 Å
Al ×4 at 0.2389 0.0000 0.9547; neighbours 4 Ru at 2.47–3.27 Å, 10 Al at 2.75–2.98 Å
Al ×4 at 0.4812 0.0000 0.8295; neighbours 3 Ru at 2.52–2.66 Å, 7 Al at 2.58–2.92 Å
Al ×4 at 0.3100 0.0000 0.7729; neighbours 4 Ru at 2.56–2.71 Å, 7 Al at 2.58–2.86 Å
Al ×4 at 0.0814 0.0000 0.7853; neighbours 4 Ru at 2.54–2.84 Å, 7 Al at 2.56–2.75 Å
Al ×8 at 0.1855 0.2208 0.1099; neighbours 3 Ru at 2.54–2.74 Å, 8 Al at 2.69–2.98 Å
Al ×8 at 0.3675 0.2168 0.1088; neighbours 3 Ru at 2.53–2.79 Å, 8 Al at 2.67–2.94 Å
Al ×8 at 0.1790 0.2223 0.3356; neighbours 3 Ru at 2.52–2.73 Å, 7 Al at 2.67–2.98 Å
Al ×8 at 0.4910 0.2332 0.3302; neighbours 3 Ru at 2.50–2.64 Å, 7 Al at 2.68–2.98 Å
Al ×8 at 0.3642 0.2235 0.4803; neighbours 3 Ru at 2.52–2.82 Å, 8 Al at 2.67–3.02 Å
Ru ×4 at 0.0857 0.0000 0.3823; neighbours 11 Al at 2.52–2.84 Å
Ru ×4 at 0.4016 0.0000 0.6242; neighbours 10 Al at 2.50–2.73 Å
Ru ×4 at 0.0918 0.0000 0.9884; neighbours 10 Al at 2.49–2.79 Å, 1 Ru at 3.01 Å
Ru ×4 at 0.4010 0.0000 0.9851; neighbours 10 Al at 2.47–2.74 Å, 1 Ru at 3.04 Å
Ru ×8 at 0.3193 0.2963 0.2777; neighbours 11 Al at 2.42–3.27 Å, 1 Ru at 3.33 Å
Volume 260.4 Å³ per formula unit, formation energy -876 kJ/mol

---

### ScRu2Al
Space group P4/mmm (No. 123), 4 atoms in the conventional cell
Cell: a = 4.333 Å, c = 3.128 Å
Sc ×1 at 0.0000 0.0000 0.5000; neighbours 8 Ru at 2.67 Å, 4 Al at 3.06 Å, 2 Sc at 3.13 Å
Al ×1 at 0.5000 0.5000 0.5000; neighbours 8 Ru at 2.67 Å, 4 Sc at 3.06 Å
Ru ×2 at 0.0000 0.5000 0.0000; neighbours 4 Al at 2.67 Å, 4 Sc at 2.67 Å, 6 Ru at 3.06–3.13 Å
Volume 58.7 Å³ per formula unit, formation energy -216 kJ/mol

---

### Sc6Ru7Al16
Space group Fm-3m (No. 225), 116 atoms in the conventional cell
Cell: a = 12.286 Å
Sc ×24 at 0.0000 0.0000 0.7104; neighbours 8 Al at 2.91–2.95 Å, 5 Ru at 3.11–3.56 Å, 4 Sc at 3.66 Å
Al ×32 at 0.6204 0.1204 0.3796; neighbours 4 Ru at 2.56–2.69 Å, 6 Al at 2.75–2.96 Å, 3 Sc at 2.95 Å
Al ×32 at 0.8358 0.8358 0.6642; neighbours 3 Ru at 2.51 Å, 6 Al at 2.75–2.98 Å, 3 Sc at 2.91 Å
Ru ×4 at 0.0000 0.5000 0.5000; neighbours 8 Al at 2.56 Å, 6 Sc at 3.56 Å
Ru ×24 at 0.7500 0.2500 0.5000; neighbours 8 Al at 2.51–2.69 Å, 4 Sc at 3.11 Å
Volume 463.7 Å³ per formula unit, formation energy -1851 kJ/mol